Crystal structure (computed, ±0.7 kcal/mol per atom)

Li7CoMn4O12
Space group P1 (No. 1), 24 atoms in the conventional cell
Cell: a = 5.790 Å, b = 5.792 Å, c = 6.365 Å, α = 76.70 °, β = 75.53 °, γ = 87.48 °
Li ×1 at 0.8376 0.8252 0.6781; neighbours 6 O at 2.01–2.19 Å
Li ×1 at 0.1659 0.6597 0.3251; neighbours 6 O at 2.01–2.29 Å
Li ×1 at 0.5008 0.4930 0.0047; neighbours 6 O at 2.04–2.29 Å
Li ×1 at 0.8267 0.3282 0.6712; neighbours 6 O at 1.99–2.34 Å
Li ×1 at 0.1597 0.1794 0.3196; neighbours 6 O at 2.00–2.20 Å
Li ×1 at 0.5013 0.0022 0.0034; neighbours 6 O at 2.02–2.12 Å
Li ×1 at 0.9962 0.4972 0.0024; neighbours 6 O at 2.01–2.14 Å
Mn ×1 at 0.9968 0.0034 0.0027; neighbours 6 O at 1.87–1.94 Å
Mn ×1 at 0.3278 0.3340 0.6646; neighbours 6 O at 1.90–2.18 Å
Mn ×1 at 0.3320 0.8308 0.6704; neighbours 6 O at 1.88–1.96 Å
Mn ×1 at 0.6742 0.6641 0.3325; neighbours 6 O at 1.88–2.17 Å
Co ×1 at 0.6680 0.1681 0.3311; neighbours 6 O at 1.92–1.96 Å
O ×1 at 0.0813 0.0581 0.6836; neighbours 3 Mn at 1.92–2.15 Å, 3 Li at 2.01–2.20 Å
O ×1 at 0.4405 0.9192 0.3502; neighbours 2 Mn at 1.93–1.96 Å, 1 Co at 1.96 Å, 3 Li at 2.09–2.29 Å
O ×1 at 0.7671 0.7671 0.0176; neighbours 2 Mn at 1.90–1.92 Å, 4 Li at 2.01–2.29 Å
O ×1 at 0.1200 0.5994 0.6573; neighbours 2 Mn at 1.89–1.91 Å, 4 Li at 2.01–2.34 Å
O ×1 at 0.4171 0.3978 0.3436; neighbours 1 Co at 1.93 Å, 2 Mn at 1.93–2.17 Å, 3 Li at 2.04–2.06 Å
O ×1 at 0.7590 0.2349 0.0113; neighbours 1 Mn at 1.88 Å, 1 Co at 1.92 Å, 4 Li at 2.05–2.07 Å
O ×1 at 0.5805 0.6053 0.6602; neighbours 3 Mn at 1.90–2.18 Å, 3 Li at 2.04–2.10 Å
O ×1 at 0.8841 0.4078 0.3413; neighbours 1 Mn at 1.88 Å, 1 Co at 1.93 Å, 4 Li at 1.99–2.20 Å
O ×1 at 0.2351 0.2366 0.9799; neighbours 2 Mn at 1.90–1.93 Å, 4 Li at 2.01–2.24 Å
O ×1 at 0.5598 0.0801 0.6520; neighbours 1 Co at 1.93 Å, 2 Mn at 1.95 Å, 3 Li at 2.12–2.20 Å
O ×1 at 0.9221 0.9407 0.3142; neighbours 2 Mn at 1.87–2.16 Å, 1 Co at 1.93 Å, 3 Li at 2.00–2.19 Å
O ×1 at 0.2464 0.7678 0.9830; neighbours 2 Mn at 1.88–1.94 Å, 4 Li at 2.06–2.14 Å
Volume 201.1 Å³ per formula unit, formation energy -1165 kcal/mol


Crystal structures (±5 kJ/mol per atom)

### Li7CoMn4O12
Space group P1 (No. 1), 48 atoms in the conventional cell
Cell: a = 6.391 Å, b = 7.602 Å, c = 8.626 Å, α = 80.31 °, β = 77.03 °, γ = 89.23 °
Li ×1 at 0.2459 0.7449 0.1687
Li ×1 at 0.7503 0.2470 0.1662
Li ×1 at 0.3801 0.1134 0.0829
Li ×1 at 0.8830 0.6104 0.0996
Li ×1 at 0.6224 0.8765 0.2480
Li ×1 at 0.1256 0.3755 0.2433
Li ×1 at 0.6200 0.8723 0.9224
Li ×1 at 0.1190 0.3700 0.9288
Li ×1 at 0.3800 0.1253 0.4101
Li ×1 at 0.8825 0.6266 0.4114
Li ×1 at 0.6255 0.8801 0.5797
Li ×1 at 0.1243 0.3811 0.5841
Li ×1 at 0.3680 0.1240 0.7496
Li ×1 at 0.8711 0.6284 0.7571
Mn ×1 at 0.4958 0.4968 0.0069
Mn ×1 at 0.0002 0.9978 0.0019
Mn ×1 at 0.9988 0.9963 0.3276
Mn ×1 at 0.5001 0.5004 0.3315
Mn ×1 at 0.7530 0.2511 0.8342
Mn ×1 at 0.2480 0.7519 0.8376
Mn ×1 at 0.2507 0.7556 0.4958
Mn ×1 at 0.7506 0.2512 0.4952
Co ×1 at 0.4976 0.5015 0.6684
Co ×1 at 0.0022 0.0067 0.6607
O ×1 at 0.5628 0.6611 0.1323
O ×1 at 0.0599 0.1627 0.1363
O ×1 at 0.4445 0.3337 0.2060
O ×1 at 0.9334 0.8212 0.2216
O ×1 at 0.2952 0.9327 0.9524
O ×1 at 0.7961 0.4294 0.9510
O ×1 at 0.7074 0.0688 0.3805
O ×1 at 0.2076 0.5684 0.3848
O ×1 at 0.2928 0.9298 0.3042
O ×1 at 0.7954 0.4314 0.3100
O ×1 at 0.7064 0.0715 0.0215
O ×1 at 0.2038 0.5504 0.0412
O ×1 at 0.5417 0.6875 0.4527
O ×1 at 0.0424 0.1754 0.4600
O ×1 at 0.4567 0.3137 0.8827
O ×1 at 0.9537 0.8345 0.8598
O ×1 at 0.2979 0.9383 0.6131
O ×1 at 0.8052 0.4171 0.6297
O ×1 at 0.7049 0.0806 0.6979
O ×1 at 0.1912 0.5908 0.6983
O ×1 at 0.5478 0.6786 0.8128
O ×1 at 0.0477 0.1906 0.7809
O ×1 at 0.4564 0.3181 0.5246
O ×1 at 0.9548 0.8289 0.5341
Volume 201.2 Å³ per formula unit, formation energy -4879 kJ/mol

### Cu3Mn3Te2O16
Space group Cm (No. 8), 48 atoms in the conventional cell
Cell: a = 10.281 Å, b = 5.639 Å, c = 9.146 Å, β = 95.01 °
Mn ×2 at 0.6653 0.5000 0.2152
Mn ×4 at 0.5891 0.7518 0.7101
Cu ×4 at 0.9146 0.2512 0.2089
Cu ×2 at 0.8359 0.0000 0.7098
Te ×2 at 0.8266 0.5000 0.4878
Te ×2 at 0.6741 0.0000 0.9878
O ×4 at 0.9206 0.2563 0.5893
O ×2 at 0.9671 0.5000 0.3409
O ×2 at 0.8227 0.5000 0.1201
O ×2 at 0.5051 0.5000 0.3006
O ×2 at 0.5110 0.5000 0.8010
O ×4 at 0.7356 0.2802 0.3548
O ×2 at 0.8455 0.0000 0.0891
O ×2 at 0.6753 0.5000 0.6096
O ×4 at 0.7332 0.7671 0.8499
O ×2 at 0.6614 0.0000 0.6108
O ×4 at 0.5991 0.7592 0.0935
O ×2 at 0.5245 0.0000 0.8302
Volume 264.1 Å³ per formula unit, formation energy -2649 kJ/mol

### CrFeP
Space group Pnma (No. 62), 12 atoms in the conventional cell
Cell: a = 5.789 Å, b = 3.541 Å, c = 6.582 Å
Cr ×4 at 0.9748 0.2500 0.6700
Fe ×4 at 0.6445 0.7500 0.5617
P ×4 at 0.2674 0.7500 0.6242
Volume 33.7 Å³ per formula unit, formation energy -150 kJ/mol


Li3Co3MnO8 polymorphs (±10 kJ/mol)

A) C2/m, 127.8 Å³ per formula unit, energy above the lowest 0.8 kJ/mol
   Li: 6 O at 2.07–2.12 Å
   Li: 6 O at 2.09–2.12 Å
   Mn: 6 O at 1.90 Å
   Co: 6 O at 1.90–1.92 Å
   Co: 6 O at 1.88 Å
   O: 1 Mn at 1.91 Å, 2 Co at 1.92 Å, 3 Li at 2.07–2.12 Å
   O: 2 Co at 1.89–1.92 Å, 1 Mn at 1.90 Å, 2 Li at 2.09–2.12 Å
   O: 3 Co at 1.88–1.90 Å, 2 Li at 2.09 Å
B) R-3m, 128.1 Å³ per formula unit, energy above the lowest 0.0 kJ/mol
   Li: 6 O at 2.09 Å
   Mn: 6 O at 1.89 Å
   Co: 6 O at 1.91 Å
   O: 1 Mn at 1.89 Å, 2 Co at 1.92 Å, 2 Li at 2.09 Å
   O: 3 Co at 1.91 Å, 3 Li at 2.10 Å


Crystal structures (±1.2 kcal/mol per atom)

### Li5Co2MnO8
Space group P2 (No. 3), 16 atoms in the conventional cell
Cell: a = 4.861 Å, b = 5.607 Å, c = 4.948 Å, β = 109.38 °
Li ×1 at 0.0000 0.9889 0.5000; neighbours 6 O at 2.04–2.12 Å
Li ×1 at 0.5000 0.7470 0.5000; neighbours 6 O at 1.97–2.13 Å
Li ×1 at 0.0000 0.5111 0.5000; neighbours 6 O at 2.06–2.12 Å
Li ×1 at 0.5000 0.2517 0.5000; neighbours 6 O at 2.00–2.10 Å
Li ×1 at 0.0000 0.7483 0.0000; neighbours 6 O at 1.99–2.05 Å
Mn ×1 at 0.5000 0.9928 0.0000; neighbours 6 O at 1.86–1.95 Å
Co ×1 at 0.5000 0.5012 0.0000; neighbours 6 O at 1.90–1.93 Å
Co ×1 at 0.0000 0.2546 0.0000; neighbours 6 O at 1.84–1.91 Å
O ×2 at 0.2491 0.0153 0.2212; neighbours 1 Co at 1.89 Å, 1 Mn at 1.89 Å, 4 Li at 2.01–2.13 Å
O ×2 at 0.7214 0.7533 0.2322; neighbours 1 Mn at 1.86 Å, 1 Co at 1.91 Å, 4 Li at 1.97–2.06 Å
O ×2 at 0.2463 0.4836 0.2202; neighbours 2 Co at 1.84–1.90 Å, 4 Li at 1.99–2.12 Å
O ×2 at 0.7445 0.2500 0.2204; neighbours 2 Co at 1.91–1.93 Å, 1 Mn at 1.95 Å, 3 Li at 2.10 Å
Volume 127.2 Å³ per formula unit, formation energy -703 kcal/mol

### Sr5V3O12F
Space group P6_3/m (No. 176), 42 atoms in the conventional cell
Cell: a = 9.961 Å, c = 7.406 Å
Sr ×6 at 0.7507 0.9899 0.2500; neighbours 1 F at 2.43 Å, 6 O at 2.50–2.75 Å
Sr ×4 at 0.3333 0.6667 0.0004; neighbours 9 O at 2.55–2.96 Å
V ×6 at 0.9691 0.3677 0.2500; neighbours 4 O at 1.70–1.72 Å
O ×6 at 0.8731 0.4710 0.2500; neighbours 1 V at 1.72 Å, 3 Sr at 2.50–2.59 Å
O ×6 at 0.1672 0.4826 0.2500; neighbours 1 V at 1.72 Å, 3 Sr at 2.55–2.75 Å
O ×12 at 0.9077 0.2484 0.0671; neighbours 1 V at 1.70 Å, 3 Sr at 2.50–2.96 Å
F ×2 at 0.0000 0.0000 0.2500; neighbours 3 Sr at 2.43 Å
Volume 318.2 Å³ per formula unit, formation energy -1539 kcal/mol

### Sc2Au2Sn
Space group P4_2/mnm (No. 136), 20 atoms in the conventional cell
Cell: a = 7.479 Å, c = 7.025 Å
Sc ×4 at 0.1479 0.1479 0.0000; neighbours 6 Au at 2.77–2.91 Å, 7 Sc at 3.13–4.22 Å, 4 Sn at 3.35 Å
Sc ×4 at 0.6881 0.3119 0.0000; neighbours 6 Au at 2.80–2.84 Å, 4 Sn at 3.24 Å, 7 Sc at 3.54–4.22 Å
Sn ×4 at 0.5000 0.0000 0.2500; neighbours 4 Au at 2.94 Å, 8 Sc at 3.24–3.35 Å
Au ×8 at 0.3696 0.3696 0.2102; neighbours 2 Au at 2.76–2.95 Å, 6 Sc at 2.77–2.91 Å, 2 Sn at 2.94 Å
Volume 98.2 Å³ per formula unit, formation energy -91 kcal/mol

### Tl2Mo9S11
Space group R-3 (No. 148), 132 atoms in the conventional cell
Cell: a = 9.234 Å, c = 35.201 Å
Tl ×6 at 0.0000 0.0000 0.3318; neighbours 7 S at 2.92–3.49 Å
Tl ×6 at 0.6667 0.3333 0.1027; neighbours 7 S at 2.92–3.29 Å
Mo ×18 at 0.1591 0.5080 0.1993; neighbours 5 S at 2.41–2.47 Å, 4 Mo at 2.67–2.77 Å
Mo ×18 at 0.0138 0.1722 0.0954; neighbours 5 S at 2.39–2.58 Å, 4 Mo at 2.65–2.77 Å
Mo ×18 at 0.9910 0.8281 0.0305; neighbours 4 S at 2.42–2.58 Å, 6 Mo at 2.65–2.77 Å
S ×6 at 0.3333 0.6667 0.2519; neighbours 3 Mo at 2.41 Å, 1 Tl at 2.92 Å
S ×18 at 0.7102 0.0295 0.0889; neighbours 4 Mo at 2.42–2.48 Å, 1 Tl at 3.07 Å
S ×18 at 0.9840 0.6335 0.3008; neighbours 4 Mo at 2.47–2.58 Å, 2 Tl at 3.31–3.49 Å
S ×18 at 0.0456 0.6992 0.1928; neighbours 4 Mo at 2.43–2.49 Å, 1 Tl at 3.29 Å
S ×6 at 0.6667 0.3333 0.1857; neighbours 3 Mo at 2.39 Å, 1 Tl at 2.92 Å
Volume 433.2 Å³ per formula unit, formation energy -351 kcal/mol

### MnFeBO4
Space group Pnma (No. 62), 28 atoms in the conventional cell
Cell: a = 9.509 Å, b = 3.133 Å, c = 9.408 Å
Mn ×4 at 0.5986 0.7500 0.8213; neighbours 6 O at 2.06–2.27 Å
Fe ×4 at 0.6149 0.7500 0.4357; neighbours 6 O at 1.99–2.12 Å
B ×4 at 0.6742 0.7500 0.1327; neighbours 3 O at 1.34–1.40 Å
O ×4 at 0.5038 0.7500 0.6147; neighbours 3 Fe at 1.99 Å, 1 Mn at 2.14 Å
O ×4 at 0.5330 0.7500 0.1266; neighbours 1 B at 1.34 Å, 2 Mn at 2.06 Å
O ×4 at 0.7514 0.7500 0.0064; neighbours 1 B at 1.40 Å, 2 Fe at 2.12 Å, 1 Mn at 2.27 Å
O ×4 at 0.7434 0.7500 0.2627; neighbours 1 B at 1.39 Å, 1 Fe at 2.04 Å, 2 Mn at 2.24 Å
Volume 70.1 Å³ per formula unit, formation energy -357 kcal/mol

### DyNi2Al3
Space group P6/mmm (No. 191), 18 atoms in the conventional cell
Cell: a = 8.977 Å, c = 4.052 Å
Dy ×2 at 0.6667 0.3333 0.5000; neighbours 6 Ni at 3.11 Å, 12 Al at 3.17–3.29 Å, 2 Dy at 4.05 Å
Dy ×1 at 0.0000 0.0000 0.0000; neighbours 6 Ni at 2.83 Å, 12 Al at 3.35 Å, 2 Dy at 4.05 Å
Al ×3 at 0.0000 0.5000 0.0000; neighbours 4 Ni at 2.48 Å, 4 Al at 2.73 Å, 4 Dy at 3.29 Å
Al ×6 at 0.0000 0.7035 0.5000; neighbours 4 Ni at 2.48 Å, 4 Al at 2.66–2.73 Å, 4 Dy at 3.17–3.35 Å
Ni ×6 at 0.3635 0.1818 0.0000; neighbours 6 Al at 2.48 Å, 2 Ni at 2.83 Å, 3 Dy at 2.83–3.11 Å
Volume 94.3 Å³ per formula unit, formation energy -92 kcal/mol

### CaFeClO2
Space group C2/m (No. 12), 20 atoms in the conventional cell
Cell: a = 9.957 Å, b = 3.802 Å, c = 8.709 Å, β = 103.57 °
Ca ×4 at 0.6088 0.0000 0.2944; neighbours 3 O at 2.28–2.36 Å, 4 Cl at 2.80–2.97 Å
Fe ×4 at 0.6376 0.5000 0.0009; neighbours 5 O at 1.88–2.01 Å
Cl ×4 at 0.8356 0.5000 0.3754; neighbours 4 Ca at 2.80–2.97 Å
O ×4 at 0.6842 0.0000 0.0566; neighbours 3 Fe at 1.95–1.99 Å, 1 Ca at 2.36 Å
O ×4 at 0.5231 0.5000 0.1625; neighbours 2 Fe at 1.88–2.01 Å, 2 Ca at 2.28 Å
Volume 80.1 Å³ per formula unit, formation energy -275 kcal/mol

### Li5NiO3F
Space group C2/m (No. 12), 40 atoms in the conventional cell
Cell: a = 9.155 Å, b = 9.104 Å, c = 4.618 Å, β = 104.45 °
Li ×8 at 0.3719 0.7852 0.1167; neighbours 3 O at 1.87–1.93 Å, 1 F at 1.97 Å
Li ×8 at 0.6301 0.7049 0.3723; neighbours 3 O at 1.89–1.95 Å, 1 F at 1.99 Å
Li ×4 at 0.6408 0.0000 0.3784; neighbours 2 O at 1.87 Å, 2 F at 2.03 Å
Ni ×4 at 0.1270 0.0000 0.8736; neighbours 4 O at 1.89–1.91 Å
O ×4 at 0.5000 0.6403 0.0000; neighbours 2 Ni at 1.91 Å, 4 Li at 1.92 Å
O ×8 at 0.7536 0.1454 0.2478; neighbours 5 Li at 1.87–1.95 Å, 1 Ni at 1.89 Å
F ×4 at 0.5000 0.8539 0.5000; neighbours 6 Li at 1.97–2.03 Å
Volume 93.2 Å³ per formula unit, formation energy -483 kcal/mol